# Crystal structures (computed, ±5 kJ/mol per atom)

LiLuO3
Space group R-3m (No. 166), 15 atoms in the conventional cell
Cell: a = 5.410 Å, c = 5.540 Å
Li ×3 at 0.0000 0.0000 0.5000; neighbours 6 O at 1.81 Å
Lu ×3 at 0.6667 0.3333 0.3333; neighbours 12 O at 2.42–2.70 Å
O ×9 at 0.8333 0.1667 0.6667; neighbours 2 Li at 1.81 Å, 4 Lu at 2.42–2.70 Å
Volume 46.8 Å³ per formula unit, formation energy -938 kJ/mol

---

Li3MoP2O8
Space group C2/m (No. 12), 28 atoms in the conventional cell
Cell: a = 8.259 Å, b = 5.470 Å, c = 6.115 Å, β = 90.05 °
Li ×4 at 0.1679 0.0000 0.2796; neighbours 4 O at 1.90–2.07 Å
Li ×2 at 0.5000 0.0000 0.5000; neighbours 6 O at 2.04–2.20 Å
Mo ×2 at 0.0000 0.5000 0.0000; neighbours 6 O at 2.10–2.12 Å
P ×4 at 0.3515 0.5000 0.2380; neighbours 4 O at 1.50–1.56 Å
O ×4 at 0.2533 0.5000 0.0243; neighbours 1 P at 1.54 Å, 1 Li at 1.97 Å, 1 Mo at 2.10 Å
O ×4 at 0.2575 0.0000 0.5663; neighbours 1 P at 1.50 Å, 2 Li at 1.90–2.04 Å
O ×8 at 0.0323 0.2249 0.7598; neighbours 1 P at 1.56 Å, 2 Li at 2.07–2.20 Å, 1 Mo at 2.12 Å
Volume 138.1 Å³ per formula unit, formation energy -3320 kJ/mol

---

CdIn2Se2S2
Space group F-43m (No. 216), 56 atoms in the conventional cell
Cell: a = 11.063 Å
Cd ×4 at 0.0000 0.5000 0.5000; neighbours 4 S at 2.59 Å
Cd ×4 at 0.2500 0.2500 0.2500; neighbours 4 Se at 2.57 Å
In ×16 at 0.1282 0.8718 0.3718; neighbours 3 S at 2.62 Å, 3 Se at 2.71 Å
Se ×16 at 0.3841 0.1159 0.1159; neighbours 1 Cd at 2.57 Å, 3 In at 2.71 Å
S ×16 at 0.3650 0.6350 0.1350; neighbours 1 Cd at 2.59 Å, 3 In at 2.62 Å
Volume 169.3 Å³ per formula unit, formation energy -493 kJ/mol

---

CrRhGe
Space group F-43m (No. 216), 12 atoms in the conventional cell
Cell: a = 5.755 Å
Cr ×4 at 0.0000 0.0000 0.0000; neighbours 4 Ge at 2.49 Å, 6 Rh at 2.88 Å
Ge ×4 at 0.2500 0.7500 0.2500; neighbours 4 Cr at 2.49 Å, 4 Rh at 2.49 Å
Rh ×4 at 0.5000 0.5000 0.5000; neighbours 4 Ge at 2.49 Å, 6 Cr at 2.88 Å
Volume 47.7 Å³ per formula unit, formation energy -1 kJ/mol

---

Mg2Si3
Space group Cm (No. 8), 40 atoms in the conventional cell
Cell: a = 9.957 Å, b = 3.719 Å, c = 19.007 Å, β = 99.08 °
Mg ×2 at 0.6059 0.5000 0.8065; neighbours 8 Si at 2.82–2.89 Å, 4 Mg at 3.43–3.46 Å
Mg ×2 at 0.1989 0.0000 0.1963; neighbours 8 Si at 2.81–2.91 Å, 4 Mg at 3.45–3.47 Å
Mg ×2 at 0.7794 0.0000 0.9453; neighbours 8 Si at 2.81–2.94 Å, 4 Mg at 3.46–3.50 Å
Mg ×2 at 0.5247 0.0000 0.0567; neighbours 8 Si at 2.82–2.93 Å, 4 Mg at 3.47–3.50 Å
Mg ×2 at 0.4392 0.5000 0.3051; neighbours 8 Si at 2.79–2.94 Å, 2 Mg at 3.45 Å
Mg ×2 at 0.3676 0.0000 0.6987; neighbours 7 Si at 2.74–2.91 Å, 4 Mg at 3.37–3.43 Å
Mg ×2 at 0.6151 0.0000 0.4497; neighbours 9 Si at 2.76–3.00 Å, 2 Mg at 3.48 Å
Mg ×2 at 0.5325 0.5000 0.5916; neighbours 8 Si at 2.80–2.90 Å, 4 Mg at 3.37–3.48 Å
Si ×2 at 0.5648 0.5000 0.9499; neighbours 3 Si at 2.41–2.53 Å, 6 Mg at 2.82–2.84 Å
Si ×2 at 0.2398 0.0000 0.0531; neighbours 3 Si at 2.41–2.52 Å, 6 Mg at 2.81–2.85 Å
Si ×2 at 0.4449 0.0000 0.8747; neighbours 4 Si at 2.53 Å, 4 Mg at 2.89–2.94 Å
Si ×2 at 0.3616 0.5000 0.1270; neighbours 4 Si at 2.52 Å, 4 Mg at 2.91 Å
Si ×2 at 0.1559 0.5000 0.3040; neighbours 3 Si at 2.39–2.48 Å, 6 Mg at 2.82–2.86 Å
Si ×2 at 0.6423 0.0000 0.6978; neighbours 2 Si at 2.38–2.42 Å, 7 Mg at 2.74–2.91 Å
Si ×2 at 0.4099 0.5000 0.4484; neighbours 4 Si at 2.57 Å, 5 Mg at 2.76–2.94 Å
Si ×2 at 0.7461 0.0000 0.5934; neighbours 3 Si at 2.38–2.48 Å, 6 Mg at 2.82–2.86 Å
Si ×2 at 0.2741 0.0000 0.3751; neighbours 4 Si at 2.48–2.57 Å, 4 Mg at 2.94 Å
Si ×2 at 0.3279 0.0000 0.5246; neighbours 4 Si at 2.48–2.57 Å, 4 Mg at 2.90–3.00 Å
Si ×2 at 0.8169 0.0000 0.8018; neighbours 3 Si at 2.42–2.54 Å, 6 Mg at 2.80–2.86 Å
Si ×2 at 0.4851 0.0000 0.2003; neighbours 3 Si at 2.39–2.52 Å, 6 Mg at 2.81–2.84 Å
Volume 86.9 Å³ per formula unit, formation energy 62 kJ/mol

---

Li10ZnP4S16
Space group P1 (No. 1), 31 atoms in the conventional cell
Cell: a = 6.082 Å, b = 7.743 Å, c = 12.824 Å, α = 89.78 °, β = 89.89 °, γ = 89.81 °
Li ×1 at 0.0018 0.7504 0.8416; neighbours 4 S at 2.37–2.40 Å
Li ×1 at 0.5005 0.7571 0.6525; neighbours 4 S at 2.35–2.45 Å
Li ×1 at 0.4948 0.7412 0.1605; neighbours 4 S at 2.36–2.44 Å
Li ×1 at 0.4920 0.2466 0.6496; neighbours 4 S at 2.35–2.47 Å
Li ×1 at 0.4978 0.2559 0.1618; neighbours 4 S at 2.37–2.41 Å
Li ×1 at 0.9958 0.2380 0.8395; neighbours 4 S at 2.37–2.42 Å
Li ×1 at 0.0009 0.2385 0.3494; neighbours 4 S at 2.37–2.43 Å
Li ×1 at 0.4863 0.9996 0.9238; neighbours 4 S at 2.40–2.53 Å
Li ×1 at 0.9871 0.4969 0.5757; neighbours 4 S at 2.46–2.52 Å
Li ×1 at 0.9910 0.4926 0.0772; neighbours 4 S at 2.39–2.60 Å
Zn ×1 at 0.0024 0.7695 0.3509; neighbours 4 S at 2.31–2.41 Å
P ×1 at 0.0045 0.9955 0.5868; neighbours 4 S at 2.00–2.07 Å
P ×1 at 0.0034 0.0008 0.0941; neighbours 4 S at 2.03–2.08 Å
P ×1 at 0.5013 0.4981 0.9086; neighbours 4 S at 2.04 Å
P ×1 at 0.4859 0.5084 0.4083; neighbours 4 S at 2.00–2.10 Å
S ×1 at 0.8884 0.9926 0.9455; neighbours 1 P at 2.03 Å, 3 Li at 2.40–2.46 Å
S ×1 at 0.8550 0.9986 0.4420; neighbours 1 P at 2.07 Å, 1 Zn at 2.31 Å, 1 Li at 2.37 Å
S ×1 at 0.3325 0.9997 0.5761; neighbours 1 P at 2.00 Å, 2 Li at 2.35 Å
S ×1 at 0.3375 0.9994 0.0974; neighbours 1 P at 2.03 Å, 3 Li at 2.36–2.40 Å
S ×1 at 0.8938 0.7791 0.6628; neighbours 1 P at 2.05 Å, 3 Li at 2.40–2.52 Å
S ×1 at 0.8929 0.7801 0.1701; neighbours 1 P at 2.08 Å, 1 Zn at 2.41 Å, 2 Li at 2.44–2.60 Å
S ×1 at 0.3938 0.7169 0.8354; neighbours 1 P at 2.04 Å, 3 Li at 2.40–2.53 Å
S ×1 at 0.3879 0.7365 0.3411; neighbours 1 P at 2.05 Å, 1 Zn at 2.36 Å, 1 Li at 2.40 Å
S ×1 at 0.8371 0.4947 0.9058; neighbours 1 P at 2.04 Å, 3 Li at 2.37–2.39 Å
S ×1 at 0.8306 0.5078 0.3988; neighbours 1 P at 2.10 Å, 1 Zn at 2.36 Å, 2 Li at 2.41–2.46 Å
S ×1 at 0.3904 0.5063 0.5602; neighbours 1 P at 2.03 Å, 3 Li at 2.38–2.46 Å
S ×1 at 0.3904 0.4982 0.0592; neighbours 1 P at 2.04 Å, 3 Li at 2.38–2.44 Å
S ×1 at 0.3897 0.2823 0.8347; neighbours 1 P at 2.04 Å, 3 Li at 2.42–2.53 Å
S ×1 at 0.3883 0.2915 0.3386; neighbours 1 P at 2.00 Å, 2 Li at 2.38–2.40 Å
S ×1 at 0.8862 0.2127 0.6596; neighbours 1 P at 2.05 Å, 3 Li at 2.41–2.52 Å
S ×1 at 0.8903 0.2147 0.1681; neighbours 1 P at 2.03 Å, 3 Li at 2.41–2.52 Å
Volume 603.9 Å³ per formula unit, formation energy -3088 kJ/mol